Crystal structures (computed, ±1.2 kcal/mol per atom)

Li6CoMn3O10
Space group P1 (No. 1), 20 atoms in the conventional cell
Cell: a = 4.883 Å, b = 4.980 Å, c = 7.539 Å, α = 83.19 °, β = 72.11 °, γ = 71.46 °
Li ×1 at 0.1093 0.4965 0.7967; neighbours 6 O at 1.99–2.14 Å
Li ×1 at 0.7053 0.4995 0.5947; neighbours 6 O at 2.00–2.11 Å
Li ×1 at 0.2986 0.5044 0.3913; neighbours 6 O at 2.00–2.16 Å
Li ×1 at 0.8732 0.5147 0.2158; neighbours 6 O at 1.94–2.44 Å
Li ×1 at 0.4908 0.4967 0.0144; neighbours 6 O at 2.03–2.27 Å
Li ×1 at 0.3895 0.0108 0.2070; neighbours 6 O at 1.99–2.20 Å
Mn ×1 at 0.9977 0.9992 0.0028; neighbours 6 O at 1.91–2.15 Å, 2 Mn at 2.81 Å
Mn ×1 at 0.7957 0.0084 0.3954; neighbours 6 O at 1.85–1.97 Å, 1 Mn at 2.82 Å
Mn ×1 at 0.6047 0.9898 0.8001; neighbours 6 O at 1.86–1.97 Å, 1 Mn at 2.81 Å
Co ×1 at 0.2061 0.9962 0.5963; neighbours 6 O at 1.89–1.97 Å
O ×1 at 0.2772 0.2155 0.9764; neighbours 2 Mn at 1.87–1.94 Å, 4 Li at 1.99–2.44 Å
O ×1 at 0.8658 0.2112 0.7950; neighbours 2 Mn at 1.92–1.94 Å, 1 Co at 1.97 Å, 3 Li at 2.11–2.27 Å
O ×1 at 0.4651 0.2153 0.5975; neighbours 1 Co at 1.92 Å, 2 Mn at 1.95 Å, 3 Li at 2.10–2.16 Å
O ×1 at 0.0382 0.2274 0.4137; neighbours 1 Mn at 1.89 Å, 1 Co at 1.90 Å, 4 Li at 2.00–2.12 Å
O ×1 at 0.6570 0.2485 0.2147; neighbours 2 Mn at 1.85–2.09 Å, 4 Li at 1.94–2.04 Å
O ×1 at 0.9439 0.7802 0.5982; neighbours 1 Co at 1.91 Å, 2 Mn at 1.97 Å, 3 Li at 2.09–2.16 Å
O ×1 at 0.5411 0.7826 0.4117; neighbours 1 Co at 1.89 Å, 1 Mn at 1.89 Å, 4 Li at 1.99–2.13 Å
O ×1 at 0.1090 0.7762 0.2080; neighbours 2 Mn at 1.90 Å, 4 Li at 1.98–2.17 Å
O ×1 at 0.7594 0.7651 0.9828; neighbours 2 Mn at 1.86–1.94 Å, 4 Li at 2.05–2.20 Å
O ×1 at 0.3724 0.7619 0.7872; neighbours 2 Mn at 1.87–2.15 Å, 1 Co at 1.95 Å, 3 Li at 2.03–2.14 Å
Volume 165.4 Å³ per formula unit, formation energy -966 kcal/mol

Na2UW2O10
Space group P-1 (No. 2), 30 atoms in the conventional cell
Cell: a = 6.605 Å, b = 7.517 Å, c = 8.472 Å, α = 89.97 °, β = 86.03 °, γ = 73.24 °
Na ×2 at 0.3929 0.9084 0.1944; neighbours 7 O at 2.32–2.62 Å
Na ×2 at 0.5877 0.6072 0.8008; neighbours 7 O at 2.34–2.79 Å
U ×2 at 0.0058 0.2494 0.9767; neighbours 7 O at 1.84–2.47 Å
W ×2 at 0.8341 0.0449 0.3642; neighbours 6 O at 1.73–2.27 Å
W ×2 at 0.8310 0.5479 0.3652; neighbours 6 O at 1.73–2.29 Å
O ×2 at 0.9110 0.7731 0.3120; neighbours 2 W at 1.96–2.00 Å, 1 U at 2.47 Å
O ×2 at 0.4314 0.3695 0.6796; neighbours 1 W at 1.73 Å, 2 Na at 2.37–2.55 Å
O ×2 at 0.8248 0.0137 0.5741; neighbours 2 W at 1.79–2.27 Å, 1 Na at 2.32 Å
O ×2 at 0.7160 0.3234 0.9661; neighbours 1 U at 1.84 Å, 3 Na at 2.50–2.65 Å
O ×2 at 0.8373 0.2930 0.3643; neighbours 2 W at 1.87–1.90 Å
O ×2 at 0.1764 0.4265 0.4239; neighbours 2 W at 1.79–2.29 Å, 1 Na at 2.34 Å
O ×2 at 0.2932 0.1773 0.9969; neighbours 1 U at 1.84 Å, 3 Na at 2.47–2.67 Å
O ×2 at 0.9882 0.0257 0.1504; neighbours 1 W at 2.00 Å, 2 U at 2.26–2.32 Å, 1 Na at 2.62 Å
O ×2 at 0.9816 0.4824 0.1506; neighbours 1 W at 2.00 Å, 2 U at 2.25–2.31 Å, 1 Na at 2.79 Å
O ×2 at 0.5746 0.0897 0.3129; neighbours 1 W at 1.73 Å, 2 Na at 2.33–2.45 Å
Volume 200.9 Å³ per formula unit, formation energy -893 kcal/mol

K2H7P3O9
Space group P-1 (No. 2), 42 atoms in the conventional cell
Cell: a = 7.569 Å, b = 8.413 Å, c = 8.882 Å, α = 78.39 °, β = 67.82 °, γ = 87.12 °
K ×2 at 0.3174 0.4017 0.9028; neighbours 7 O at 2.68–2.89 Å
K ×2 at 0.4114 0.9217 0.8482; neighbours 7 O at 2.71–2.92 Å
P ×2 at 0.9388 0.8958 0.7782; neighbours 1 H at 1.39 Å, 3 O at 1.49–1.58 Å
P ×2 at 0.4642 0.2822 0.4832; neighbours 1 H at 1.40 Å, 3 O at 1.50–1.58 Å
P ×2 at 0.8570 0.3713 0.7525; neighbours 1 H at 1.39 Å, 3 O at 1.48–1.56 Å
H ×2 at 0.9285 0.9151 0.6224; neighbours 1 P at 1.39 Å
H ×2 at 0.1438 0.7027 0.7525; neighbours 1 O at 1.00 Å
H ×2 at 0.3428 0.4138 0.4952; neighbours 1 P at 1.40 Å
H ×2 at 0.2505 0.0860 0.5745; neighbours 1 O at 0.99 Å
H ×2 at 0.9202 0.5258 0.6608; neighbours 1 P at 1.39 Å
H ×2 at 0.0534 0.1835 0.7896; neighbours 1 O at 1.02 Å
H ×2 at 0.7056 0.2569 0.6334; neighbours 1 O at 1.01 Å
O ×2 at 0.7454 0.9085 0.9059; neighbours 1 P at 1.49 Å, 3 K at 2.71–2.77 Å
O ×2 at 0.0974 0.0094 0.7623; neighbours 1 P at 1.52 Å, 1 K at 2.78 Å
O ×2 at 0.0046 0.7150 0.8134; neighbours 1 H at 1.00 Å, 1 P at 1.58 Å, 1 K at 2.80 Å
O ×2 at 0.6311 0.3224 0.3221; neighbours 1 P at 1.50 Å, 2 K at 2.68–2.88 Å
O ×2 at 0.5010 0.2397 0.6414; neighbours 1 P at 1.50 Å, 2 K at 2.80–2.87 Å
O ×2 at 0.3464 0.1411 0.4670; neighbours 1 H at 0.99 Å, 1 P at 1.58 Å, 1 K at 2.85 Å
O ×2 at 0.6802 0.3762 0.8997; neighbours 1 P at 1.48 Å, 3 K at 2.73–2.92 Å
O ×2 at 0.0337 0.3034 0.7919; neighbours 1 H at 1.02 Å, 1 P at 1.56 Å, 1 K at 2.89 Å
O ×2 at 0.8394 0.2688 0.6306; neighbours 1 H at 1.01 Å, 1 P at 1.56 Å
Volume 256.4 Å³ per formula unit, formation energy -832 kcal/mol

YbEuPt2
Space group Fm-3m (No. 225), 16 atoms in the conventional cell
Cell: a = 6.963 Å
Yb ×4 at 0.5000 0.5000 0.0000; neighbours 8 Pt at 3.02 Å, 6 Eu at 3.48 Å
Eu ×4 at 0.5000 0.0000 0.0000; neighbours 8 Pt at 3.02 Å, 6 Yb at 3.48 Å, 12 Eu at 4.92 Å
Pt ×8 at 0.7500 0.2500 0.7500; neighbours 4 Eu at 3.02 Å, 4 Yb at 3.02 Å
Volume 84.4 Å³ per formula unit, formation energy -74 kcal/mol
Same arrangement of atoms: YbCeCu2


Crystal structures (±0.03 eV per atom)

CoMn2P3O12
Space group P-1 (No. 2), 36 atoms in the conventional cell
Cell: a = 8.188 Å, b = 8.357 Å, c = 8.358 Å, α = 119.07 °, β = 90.32 °, γ = 119.06 °
Mn ×2 at 0.6422 0.7165 0.3584
Mn ×2 at 0.1386 0.7133 0.8559
Co ×1 at 0.0000 0.0000 0.0000
Co ×1 at 0.5000 0.0000 0.5000
P ×2 at 0.2501 0.4967 0.0381
P ×2 at 0.9532 0.2030 0.4548
P ×2 at 0.5394 0.7818 0.7454
O ×2 at 0.1168 0.1760 0.4957
O ×2 at 0.4867 0.5517 0.6742
O ×2 at 0.3152 0.3767 0.8777
O ×2 at 0.0854 0.3138 0.0535
O ×2 at 0.1906 0.6253 0.0058
O ×2 at 0.4136 0.6739 0.2380
O ×2 at 0.9426 0.1702 0.2559
O ×2 at 0.7489 0.0123 0.4301
O ×2 at 0.6178 0.1821 0.1889
O ×2 at 0.5538 0.8181 0.5771
O ×2 at 0.2605 0.0534 0.1010
O ×2 at 0.0240 0.5897 0.3917
Volume 207.3 Å³ per formula unit, formation energy −39.38 eV per formula unit

---

CoMn5P6O24
Space group P1 (No. 1), 36 atoms in the conventional cell
Cell: a = 8.346 Å, b = 8.387 Å, c = 8.411 Å, α = 60.37 °, β = 60.44 °, γ = 89.94 °
Mn ×1 at 0.9948 0.9972 0.0069
Mn ×1 at 0.0711 0.3577 0.2852
Mn ×1 at 0.5019 0.5019 0.0006
Mn ×1 at 0.4287 0.1413 0.7149
Mn ×1 at 0.9298 0.6439 0.7098
Co ×1 at 0.5656 0.8564 0.2893
P ×1 at 0.2485 0.7486 0.7938
P ×1 at 0.2521 0.0478 0.2007
P ×1 at 0.2506 0.4567 0.5009
P ×1 at 0.7510 0.5369 0.4993
P ×1 at 0.7549 0.9650 0.7829
P ×1 at 0.7441 0.2464 0.2195
O ×1 at 0.0689 0.8895 0.4062
O ×1 at 0.0664 0.4872 0.6354
O ×1 at 0.0632 0.6981 0.8138
O ×1 at 0.2395 0.9171 0.8256
O ×1 at 0.4327 0.7981 0.5835
O ×1 at 0.2558 0.5819 0.9855
O ×1 at 0.2464 0.0748 0.0068
O ×1 at 0.2608 0.2462 0.1726
O ×1 at 0.5679 0.3755 0.6194
O ×1 at 0.2569 0.4353 0.3247
O ×1 at 0.7660 0.7311 0.3200
O ×1 at 0.5645 0.9986 0.8148
O ×1 at 0.4388 0.0178 0.1782
O ×1 at 0.2423 0.2577 0.6737
O ×1 at 0.7354 0.5496 0.6829
O ×1 at 0.4356 0.6170 0.3687
O ×1 at 0.7401 0.7692 0.8087
O ×1 at 0.7728 0.9498 0.9616
O ×1 at 0.7165 0.4068 0.0513
O ×1 at 0.5633 0.1742 0.4478
O ×1 at 0.7672 0.0817 0.1867
O ×1 at 0.9322 0.3185 0.1886
O ×1 at 0.9380 0.4987 0.3799
O ×1 at 0.9355 0.1258 0.5595
Volume 421.6 Å³ per formula unit, formation energy −80.44 eV per formula unit

---

Co2Mn3P4O20
Space group C2/c (No. 15), 116 atoms in the conventional cell
Cell: a = 16.599 Å, b = 8.802 Å, c = 8.996 Å, β = 96.01 °
Mn ×8 at 0.3249 0.9910 0.6018
Mn ×4 at 0.0000 0.6160 0.7500
Co ×8 at 0.3139 0.5756 0.6769
P ×8 at 0.1587 0.7584 0.6441
P ×8 at 0.4245 0.8158 0.8736
O ×8 at 0.0802 0.6176 0.9687
O ×8 at 0.1040 0.0053 0.8781
O ×8 at 0.4180 0.9590 0.7658
O ×8 at 0.2519 0.9514 0.9621
O ×8 at 0.3524 0.7172 0.8272
O ×8 at 0.0716 0.7604 0.6807
O ×8 at 0.4932 0.7395 0.6305
O ×8 at 0.3326 0.7833 0.5213
O ×8 at 0.2007 0.9100 0.6741
O ×8 at 0.2076 0.6353 0.7400
Volume 326.8 Å³ per formula unit, formation energy −49.98 eV per formula unit

---

CoMnP2O8
Space group P1 (No. 1), 36 atoms in the conventional cell
Cell: a = 8.236 Å, b = 8.328 Å, c = 8.373 Å, α = 60.22 °, β = 61.01 °, γ = 60.93 °
Mn ×1 at 0.3574 0.3580 0.3590
Mn ×1 at 0.1427 0.1426 0.1403
Mn ×1 at 0.6384 0.6448 0.6422
Co ×1 at 0.9995 0.9985 0.9995
Co ×1 at 0.8561 0.8557 0.8580
Co ×1 at 0.5031 0.4979 0.4988
P ×1 at 0.7514 0.0435 0.4558
P ×1 at 0.0435 0.4566 0.7486
P ×1 at 0.4517 0.7512 0.0488
P ×1 at 0.5397 0.2519 0.9632
P ×1 at 0.9620 0.5360 0.2463
P ×1 at 0.2499 0.9621 0.5391
O ×1 at 0.8800 0.4890 0.6912
O ×1 at 0.4773 0.6965 0.8921
O ×1 at 0.6958 0.8797 0.4876
O ×1 at 0.9135 0.0683 0.2539
O ×1 at 0.8099 0.0133 0.6151
O ×1 at 0.5847 0.2444 0.4350
O ×1 at 0.0639 0.2535 0.9149
O ×1 at 0.2464 0.4328 0.5849
O ×1 at 0.3824 0.1798 0.9997
O ×1 at 0.4333 0.5840 0.2504
O ×1 at 0.7392 0.0909 0.9503
O ×1 at 0.0137 0.3807 0.1681
O ×1 at 0.0150 0.6164 0.8041
O ×1 at 0.2487 0.9160 0.0731
O ×1 at 0.5497 0.4182 0.7641
O ×1 at 0.6146 0.8099 0.0175
O ×1 at 0.7627 0.5427 0.4027
O ×1 at 0.9547 0.7362 0.0849
O ×1 at 0.4146 0.7628 0.5502
O ×1 at 0.1813 0.0062 0.3781
O ×1 at 0.0884 0.9496 0.7358
O ×1 at 0.3245 0.1185 0.4973
O ×1 at 0.4931 0.3208 0.1230
O ×1 at 0.1173 0.4907 0.3261
Volume 137.5 Å³ per formula unit, formation energy −25.44 eV per formula unit

---

Co3Mn2P4O20
Space group P-1 (No. 2), 58 atoms in the conventional cell
Cell: a = 8.871 Å, b = 8.891 Å, c = 9.446 Å, α = 82.95 °, β = 62.10 °, γ = 89.97 °
Mn ×2 at 0.6641 0.8950 0.6566
Mn ×2 at 0.3129 0.6060 0.3485
Co ×2 at 0.2636 0.8155 0.6278
Co ×2 at 0.8898 0.6840 0.3719
Co ×2 at 0.6273 0.7477 0.0038
P ×2 at 0.5978 0.8597 0.3194
P ×2 at 0.9181 0.6412 0.6812
P ×2 at 0.3893 0.6211 0.8556
P ×2 at 0.2415 0.8793 0.1467
O ×2 at 0.6854 0.8265 0.1452
O ×2 at 0.8345 0.6729 0.8539
O ×2 at 0.4297 0.7565 0.4164
O ×2 at 0.8444 0.7420 0.5838
O ×2 at 0.7092 0.8313 0.4002
O ×2 at 0.1110 0.6716 0.5958
O ×2 at 0.2500 0.8718 0.9827
O ×2 at 0.2321 0.6288 0.0179
O ×2 at 0.4542 0.9745 0.6656
O ×2 at 0.1161 0.5253 0.3360
O ×2 at 0.3632 0.6630 0.7093
O ×2 at 0.0677 0.8382 0.2907
O ×2 at 0.9031 0.6321 0.2076
O ×2 at 0.1130 0.8672 0.7913
O ×2 at 0.5439 0.5414 0.1476
O ×2 at 0.6955 0.9584 0.8501
O ×2 at 0.7033 0.5400 0.5021
O ×2 at 0.2069 0.9614 0.4945
O ×2 at 0.5407 0.7276 0.8374
O ×2 at 0.3718 0.7716 0.1684
Volume 326.0 Å³ per formula unit, formation energy −47.40 eV per formula unit

---

CoMn3Sn2P6O24
Space group P1 (No. 1), 36 atoms in the conventional cell
Cell: a = 8.316 Å, b = 8.320 Å, c = 8.451 Å, α = 62.04 °, β = 62.02 °, γ = 62.17 °
Mn ×1 at 0.6541 0.6537 0.6568
Mn ×1 at 0.8558 0.8478 0.8519
Mn ×1 at 0.3473 0.3571 0.3516
Co ×1 at 0.1510 0.1479 0.1518
Sn ×1 at 0.0032 0.0029 0.0023
Sn ×1 at 0.5031 0.5043 0.5028
P ×1 at 0.2442 0.5515 0.9473
P ×1 at 0.9529 0.2438 0.5515
P ×1 at 0.5461 0.9577 0.2478
P ×1 at 0.4526 0.0505 0.7489
P ×1 at 0.0540 0.7448 0.4415
P ×1 at 0.7459 0.4472 0.0559
O ×1 at 0.1100 0.3096 0.5210
O ×1 at 0.4949 0.1186 0.3185
O ×1 at 0.3087 0.5268 0.0978
O ×1 at 0.0847 0.7602 0.9255
O ×1 at 0.1667 0.4040 0.9868
O ×1 at 0.3971 0.5719 0.7453
O ×1 at 0.9271 0.0932 0.7597
O ×1 at 0.7505 0.4002 0.5660
O ×1 at 0.6166 0.9921 0.8182
O ×1 at 0.5595 0.7550 0.4022
O ×1 at 0.2501 0.0674 0.9040
O ×1 at 0.0176 0.8068 0.5985
O ×1 at 0.9948 0.1642 0.4075
O ×1 at 0.7561 0.9388 0.1077
O ×1 at 0.4375 0.2588 0.6087
O ×1 at 0.4105 0.9936 0.1594
O ×1 at 0.2616 0.5862 0.4247
O ×1 at 0.0785 0.8996 0.2410
O ×1 at 0.5945 0.4267 0.2620
O ×1 at 0.8098 0.6092 0.0161
O ×1 at 0.9030 0.2454 0.0746
O ×1 at 0.6696 0.4771 0.9139
O ×1 at 0.4797 0.9166 0.6629
O ×1 at 0.9107 0.6689 0.4675
Volume 432.7 Å³ per formula unit, formation energy −79.55 eV per formula unit